# Relaxed crystal structure (calculated, from a machine-learned potential, ±0.03 eV/atom)

### LiSnCl3
Space group R3c (No. 161), 30 atoms in the conventional cell
Cell: a = 6.877 Å, c = 17.749 Å
Li ×6 at 0.0000 0.0000 0.3086
Sn ×6 at 0.0000 0.0000 0.0018
Cl ×18 at 0.8962 0.6544 0.2395
Volume 121.1 Å³ per formula unit, formation energy -1.522 eV/atom


# Relaxed crystal structures (±0.03 eV per atom)

### LiTiCl3
Space group P1 (No. 1), 20 atoms in the conventional cell
Cell: a = 6.977 Å, b = 7.286 Å, c = 9.417 Å, α = 68.31 °, β = 79.71 °, γ = 62.53 °
Li ×1 at 0.5862 0.0327 0.3717; neighbours 4 Cl at 2.23–2.44 Å
Li ×1 at 0.9124 0.2504 0.5486; neighbours 4 Cl at 2.29–2.44 Å
Li ×1 at 0.0926 0.1347 0.1778; neighbours 6 Cl at 2.31–2.85 Å
Li ×1 at 0.4023 0.1559 0.8199; neighbours 6 Cl at 2.44–2.66 Å
Ti ×1 at 0.5983 0.6298 0.1027; neighbours 6 Cl at 2.40–2.68 Å, 2 Ti at 2.84 Å
Ti ×1 at 0.8611 0.6330 0.8349; neighbours 6 Cl at 2.40–2.71 Å, 2 Ti at 2.84 Å
Ti ×1 at 0.4529 0.6318 0.8373; neighbours 6 Cl at 2.39–2.71 Å, 2 Ti at 2.85 Å
Ti ×1 at 0.2453 0.6352 0.4727; neighbours 6 Cl at 2.44–2.59 Å
Cl ×1 at 0.4110 0.4105 0.2964; neighbours 1 Li at 2.31 Å, 2 Ti at 2.52–2.55 Å
Cl ×1 at 0.9059 0.4059 0.2885; neighbours 2 Li at 2.29–2.31 Å, 1 Ti at 2.52 Å
Cl ×1 at 0.0940 0.8525 0.6627; neighbours 1 Li at 2.44 Å, 3 Ti at 2.59–2.71 Å
Cl ×1 at 0.9350 0.8891 0.3059; neighbours 2 Li at 2.23–2.37 Å, 1 Ti at 2.44 Å
Cl ×1 at 0.4328 0.8642 0.2936; neighbours 2 Li at 2.31–2.39 Å, 2 Ti at 2.55–2.68 Å
Cl ×1 at 0.2323 0.4040 0.9690; neighbours 2 Li at 2.44–2.63 Å, 2 Ti at 2.59–2.61 Å
Cl ×1 at 0.0648 0.4007 0.6561; neighbours 2 Li at 2.37–2.55 Å, 2 Ti at 2.55–2.60 Å
Cl ×1 at 0.5644 0.4045 0.6554; neighbours 2 Li at 2.37–2.48 Å, 2 Ti at 2.55–2.59 Å
Cl ×1 at 0.2556 0.8863 0.9744; neighbours 2 Ti at 2.40–2.43 Å, 2 Li at 2.50–2.85 Å
Cl ×1 at 0.7453 0.8892 0.9695; neighbours 2 Ti at 2.40 Å, 1 Li at 2.53 Å
Cl ×1 at 0.5733 0.8945 0.6501; neighbours 2 Ti at 2.44 Å, 2 Li at 2.44–2.66 Å
Cl ×1 at 0.7594 0.3450 0.9878; neighbours 3 Ti at 2.39–2.41 Å, 1 Li at 2.67 Å
Volume 98.7 Å³ per formula unit, formation energy -9.38 eV per formula unit

### LiTl2YCl6
Space group Fm-3m (No. 225), 40 atoms in the conventional cell
Cell: a = 10.149 Å
Li ×4 at 0.0000 0.5000 0.0000; neighbours 6 Cl at 2.48 Å
Y ×4 at 0.5000 0.5000 0.0000; neighbours 6 Cl at 2.59 Å
Tl ×8 at 0.7500 0.7500 0.2500
Cl ×24 at 0.0000 0.7446 0.0000; neighbours 1 Li at 2.48 Å, 1 Y at 2.59 Å
Volume 261.3 Å³ per formula unit, formation energy -19.27 eV per formula unit

### LiTm2Cl5
Space group C2/c (No. 15), 32 atoms in the conventional cell
Cell: a = 15.144 Å, b = 6.513 Å, c = 7.120 Å, β = 95.73 °
Li ×4 at 0.2500 0.2500 0.0000; neighbours 6 Cl at 2.49–2.60 Å
Tm ×8 at 0.3959 0.7290 0.9328; neighbours 8 Cl at 2.76–3.10 Å
Cl ×4 at 0.0000 0.0659 0.2500; neighbours 4 Tm at 2.83–2.88 Å
Cl ×8 at 0.2794 0.5700 0.1864; neighbours 2 Li at 2.49–2.60 Å, 3 Tm at 2.84–3.06 Å
Cl ×8 at 0.0910 0.6255 0.4288; neighbours 1 Li at 2.54 Å, 3 Tm at 2.76–3.10 Å
Volume 174.7 Å³ per formula unit, formation energy -19.28 eV per formula unit

### Li2VCl4
Space group Imma (No. 74), 28 atoms in the conventional cell
Cell: a = 7.224 Å, b = 7.311 Å, c = 10.346 Å
Li ×4 at 0.5000 0.7500 0.1390; neighbours 4 Cl at 2.31–2.40 Å
Li ×4 at 0.2500 0.7500 0.7500; neighbours 6 Cl at 2.50–2.57 Å
V ×4 at 0.0000 0.5000 0.0000; neighbours 6 Cl at 2.47–2.50 Å
Cl ×8 at 0.7634 0.2500 0.0017; neighbours 2 Li at 2.40–2.57 Å, 2 V at 2.50 Å
Cl ×8 at 0.0000 0.4855 0.2384; neighbours 3 Li at 2.31–2.50 Å, 1 V at 2.47 Å
Volume 136.6 Å³ per formula unit, formation energy -13.32 eV per formula unit

### Li2ZnCl4
Space group Fd-3m (No. 227), 56 atoms in the conventional cell, origin choice 2
Cell: a = 10.235 Å
Li ×16 at 0.2500 0.7500 0.0000; neighbours 6 Cl at 2.52 Å
Zn ×8 at 0.3750 0.8750 0.3750; neighbours 4 Cl at 2.28 Å
Cl ×32 at 0.7538 0.9962 0.4962; neighbours 1 Zn at 2.28 Å, 3 Li at 2.52 Å
Volume 134.0 Å³ per formula unit, formation energy -12.91 eV per formula unit

### LuCl3
Space group P6_3/mmc (No. 194), 8 atoms in the conventional cell
Cell: a = 9.105 Å, c = 3.490 Å
Lu ×2 at 0.6667 0.3333 0.2500; neighbours 6 Cl at 2.60 Å
Cl ×6 at 0.7889 0.2111 0.7500; neighbours 2 Lu at 2.60 Å
Volume 125.3 Å³ per formula unit, formation energy -9.88 eV per formula unit

### MgLu2W2Cl2O8
Space group P1 (No. 1), 15 atoms in the conventional cell
Cell: a = 6.050 Å, b = 6.544 Å, c = 6.934 Å, α = 74.61 °, β = 66.28 °, γ = 79.96 °
Lu ×1 at 0.6721 0.2021 0.7990; neighbours 5 O at 2.14–2.30 Å, 2 Cl at 2.63–3.51 Å
Lu ×1 at 0.3470 0.7807 0.1808; neighbours 5 O at 2.13–2.34 Å, 1 Cl at 2.58 Å
Mg ×1 at 0.2229 0.5873 0.6581; neighbours 4 O at 2.02–2.28 Å, 2 Cl at 2.39–2.69 Å
W ×1 at 0.6604 0.7956 0.6036; neighbours 5 O at 1.77–2.02 Å
W ×1 at 0.3386 0.1728 0.4086; neighbours 5 O at 1.75–2.12 Å
Cl ×1 at 0.0726 0.8114 0.9678; neighbours 2 Lu at 2.58–3.51 Å, 1 Mg at 2.69 Å
Cl ×1 at 0.9487 0.3455 0.9379; neighbours 1 Mg at 2.39 Å, 1 Lu at 2.63 Å
O ×1 at 0.5277 0.5221 0.7237; neighbours 1 W at 1.93 Å, 1 Mg at 2.02 Å, 1 Lu at 2.14 Å
O ×1 at 0.3659 0.4662 0.3754; neighbours 1 W at 1.90 Å, 1 Mg at 2.11 Å, 1 Lu at 2.15 Å
O ×1 at 0.5629 0.1113 0.5596; neighbours 2 W at 1.96–2.02 Å, 1 Lu at 2.26 Å
O ×1 at 0.4248 0.8396 0.4557; neighbours 2 W at 2.01–2.12 Å, 1 Mg at 2.07 Å, 1 Lu at 2.28 Å
O ×1 at 0.0235 0.1689 0.5367; neighbours 1 W at 1.75 Å, 1 Lu at 2.19 Å
O ×1 at 0.9776 0.7462 0.4739; neighbours 1 W at 1.77 Å, 1 Mg at 2.28 Å, 1 Lu at 2.34 Å
O ×1 at 0.6280 0.8438 0.8706; neighbours 1 W at 1.89 Å, 2 Lu at 2.13–2.30 Å
O ×1 at 0.4149 0.1251 0.1288; neighbours 1 W at 1.90 Å, 2 Lu at 2.17–2.27 Å
Volume 241.6 Å³ per formula unit, formation energy -39.53 eV per formula unit

### Na3LuCl6
Space group P2_1/c (No. 14), 20 atoms in the conventional cell
Cell: a = 6.714 Å, b = 7.174 Å, c = 11.922 Å, β = 123.21 °
Na ×2 at 0.0000 0.5000 0.5000; neighbours 6 Cl at 2.69–2.83 Å
Na ×4 at 0.7897 0.9182 0.2601; neighbours 7 Cl at 2.79–3.41 Å
Lu ×2 at 0.5000 0.5000 0.0000; neighbours 6 Cl at 2.56–2.59 Å
Cl ×4 at 0.7482 0.1972 0.0799; neighbours 1 Lu at 2.58 Å, 3 Na at 2.74–3.05 Å
Cl ×4 at 0.5964 0.5631 0.2387; neighbours 1 Lu at 2.59 Å, 3 Na at 2.80–2.83 Å
Cl ×4 at 0.8782 0.6796 0.0644; neighbours 1 Lu at 2.56 Å, 4 Na at 2.69–3.41 Å
Volume 240.2 Å³ per formula unit, formation energy -23.27 eV per formula unit